Crystal structures (computed, ±0.05 eV per atom)

W3PO11
Space group P2_12_12_1 (No. 19), 60 atoms in the conventional cell
Cell: a = 5.273 Å, b = 6.545 Å, c = 23.501 Å
P ×4 at 0.2304 0.8808 0.2045
W ×4 at 0.2398 0.2380 0.0971
W ×4 at 0.7563 0.4227 0.6593
W ×4 at 0.2563 0.4166 0.4698
O ×4 at 0.0445 0.6054 0.4290
O ×4 at 0.9699 0.7819 0.1992
O ×4 at 0.4407 0.7350 0.1874
O ×4 at 0.5293 0.7253 0.9955
O ×4 at 0.5442 0.5582 0.4381
O ×4 at 0.7540 0.2569 0.5976
O ×4 at 0.7409 0.0863 0.9653
O ×4 at 0.7413 0.4264 0.8324
O ×4 at 0.5222 0.0661 0.8615
O ×4 at 0.0263 0.1095 0.8709
O ×4 at 0.2287 0.0585 0.7663
Volume 202.8 Å³ per formula unit, formation energy −33.99 eV per formula unit

H3Sb2P4O16
Space group P1 (No. 1), 25 atoms in the conventional cell
Cell: a = 4.769 Å, b = 7.186 Å, c = 8.235 Å, α = 89.18 °, β = 89.40 °, γ = 77.88 °
Sb ×1 at 0.0025 0.4841 0.9945
Sb ×1 at 0.4815 0.0125 0.5095
P ×1 at 0.9174 0.2739 0.3470
P ×1 at 0.6204 0.2102 0.8561
P ×1 at 0.4060 0.7460 0.1434
P ×1 at 0.0597 0.7507 0.6682
H ×1 at 0.0617 0.9674 0.0231
H ×1 at 0.6796 0.5640 0.3902
H ×1 at 0.3697 0.5124 0.5604
O ×1 at 0.7412 0.7944 0.6306
O ×1 at 0.8796 0.3264 0.1656
O ×1 at 0.8095 0.3643 0.8333
O ×1 at 0.7303 0.4359 0.4452
O ×1 at 0.6388 0.6684 0.0157
O ×1 at 0.5430 0.7592 0.3057
O ×1 at 0.7792 0.0305 0.9274
O ×1 at 0.8192 0.0892 0.3847
O ×1 at 0.1756 0.9324 0.6627
O ×1 at 0.2412 0.9433 0.0913
O ×1 at 0.5100 0.1981 0.6806
O ×1 at 0.3572 0.2993 0.9629
O ×1 at 0.1995 0.6090 0.5364
O ×1 at 0.1935 0.6074 0.1571
O ×1 at 0.1234 0.6540 0.8343
O ×1 at 0.2314 0.2490 0.3939
Volume 275.9 Å³ per formula unit, formation energy −48.20 eV per formula unit

MgMnTiP3O12
Space group Cc (No. 9), 72 atoms in the conventional cell
Cell: a = 14.351 Å, b = 8.469 Å, c = 8.486 Å, β = 124.50 °
Mg ×4 at 0.2487 0.7481 0.0027
Ti ×4 at 0.8943 0.2516 0.8555
Mn ×4 at 0.1059 0.2456 0.6414
P ×4 at 0.1493 0.8990 0.5504
P ×4 at 0.0020 0.4586 0.2433
P ×4 at 0.3518 0.3980 0.9553
O ×4 at 0.9643 0.1452 0.4928
O ×4 at 0.1649 0.1531 0.8997
O ×4 at 0.2347 0.8249 0.7483
O ×4 at 0.0496 0.4352 0.6632
O ×4 at 0.1654 0.0799 0.5670
O ×4 at 0.9062 0.3531 0.0864
O ×4 at 0.0961 0.3572 0.3991
O ×4 at 0.0327 0.1508 0.0033
O ×4 at 0.2621 0.3255 0.7607
O ×4 at 0.9436 0.4375 0.8143
O ×4 at 0.3332 0.5780 0.9447
O ×4 at 0.8450 0.1577 0.6219
Volume 212.5 Å³ per formula unit, formation energy −48.54 eV per formula unit

Li9Co5Mn2O16
Space group P2 (No. 3), 32 atoms in the conventional cell
Cell: a = 4.946 Å, b = 5.607 Å, c = 9.364 Å, β = 100.98 °
Li ×2 at 0.2452 0.7412 0.7602
Li ×1 at 0.5000 0.5109 0.0000
Li ×2 at 0.2441 0.2558 0.7540
Li ×1 at 0.5000 0.9874 0.0000
Li ×1 at 0.0000 0.0031 0.5000
Li ×1 at 0.0000 0.4985 0.5000
Li ×1 at 0.0000 0.7412 0.0000
Mn ×2 at 0.7532 0.9973 0.7547
Co ×2 at 0.2497 0.5014 0.2486
Co ×1 at 0.5000 0.2524 0.5000
Co ×1 at 0.0000 0.2511 0.0000
Co ×1 at 0.5000 0.7512 0.5000
O ×2 at 0.3990 0.0029 0.6188
O ×2 at 0.6301 0.7551 0.8614
O ×2 at 0.3995 0.5018 0.6175
O ×2 at 0.6490 0.2490 0.8698
O ×2 at 0.1522 0.2500 0.3706
O ×2 at 0.1506 0.7517 0.3695
O ×2 at 0.9003 0.4871 0.1257
O ×2 at 0.9024 0.0091 0.1296
Volume 254.9 Å³ per formula unit, formation energy −61.10 eV per formula unit

YNiAl4
Space group Cmcm (No. 63), 24 atoms in the conventional cell
Cell: a = 4.048 Å, b = 15.379 Å, c = 6.565 Å
Y ×4 at 0.5000 0.1176 0.7500
Al ×8 at 0.0000 0.1888 0.0525
Al ×4 at 0.0000 0.0000 0.5000
Al ×4 at 0.5000 0.0762 0.2500
Ni ×4 at 0.5000 0.2259 0.2500
Volume 102.2 Å³ per formula unit, formation energy −3.48 eV per formula unit

Na3InBr6
Space group Fm-3m (No. 225), 40 atoms in the conventional cell
Cell: a = 10.822 Å
Na ×8 at 0.2500 0.2500 0.7500
Na ×4 at 0.0000 0.5000 0.0000
In ×4 at 0.5000 0.0000 0.5000
Br ×24 at 0.7429 0.5000 0.0000
Volume 316.9 Å³ per formula unit, formation energy −13.25 eV per formula unit
Same arrangement of atoms: Na3BiF6, Li3RhF6, Li3InCl6, Na3ScBr6

Na3AsBr6
Space group Fm-3m (No. 225), 40 atoms in the conventional cell
Cell: a = 10.755 Å
Na ×8 at 0.7500 0.7500 0.2500
Na ×4 at 0.5000 0.0000 0.5000
As ×4 at 0.5000 0.0000 0.0000
Br ×24 at 0.7416 0.0000 0.0000
Volume 311.0 Å³ per formula unit, formation energy −10.79 eV per formula unit
Same arrangement of atoms: Li3VF6, Na3AsF6, Na3SbCl6, Na3PrCl6

Sb4IO6
Space group C2/m (No. 12), 44 atoms in the conventional cell
Cell: a = 18.592 Å, b = 4.118 Å, c = 12.390 Å, β = 114.84 °
Sb ×4 at 0.2802 0.0000 0.6531
Sb ×4 at 0.5027 0.0000 0.7396
Sb ×4 at 0.5826 0.5000 0.4916
Sb ×4 at 0.7863 0.5000 0.1939
I ×4 at 0.5802 0.5000 0.0368
O ×4 at 0.7506 0.5000 0.3230
O ×4 at 0.5204 0.5000 0.3136
O ×4 at 0.4308 0.0000 0.5675
O ×4 at 0.2223 0.0000 0.7633
O ×4 at 0.6901 0.5000 0.4968
O ×4 at 0.3999 0.0000 0.2880
Volume 215.2 Å³ per formula unit, formation energy −14.14 eV per formula unit